# Ti3Nb polymorphs (calculated, from a machine-learned potential, ±0.6 kcal/mol)

A) Amm2, 70.4 Å³ per formula unit, relative energy 0.0 kcal/mol
   Ti: 14 Ti at 2.87–3.94 Å
   Ti: 4 Nb at 2.82–3.55 Å, 10 Ti at 2.87–3.94 Å
   Nb: 8 Ti at 2.82–3.55 Å, 6 Nb at 2.90–3.02 Å
B) Pm-3m, 70.6 Å³ per formula unit, relative energy 3.4 kcal/mol
   Ti: 8 Ti at 2.92 Å, 4 Nb at 2.92 Å
   Nb: 12 Ti at 2.92 Å
C) I4/mmm, 70.6 Å³ per formula unit, relative energy 3.5 kcal/mol
   Ti: 8 Ti at 2.90–2.93 Å, 4 Nb at 2.93 Å
   Ti: 4 Nb at 2.90 Å, 8 Ti at 2.93 Å
   Nb: 12 Ti at 2.90–2.93 Å
D) P6_3/mmc, 70.6 Å³ per formula unit, relative energy 1.5 kcal/mol
   Ti: 4 Nb at 2.92 Å, 8 Ti at 2.92 Å
   Nb: 12 Ti at 2.92 Å

* * *

# LiBa3Ti5Nb3O21 polymorphs (±5 kcal/mol)

A) Cmc2_1, 411.0 Å³ per formula unit, relative energy 0.0 kcal/mol; a = 15.719 Å, b = 9.032 Å, c = 11.579 Å
   Ba: 12 to 13 O at 2.70–3.54 Å
   Li: 4 O at 1.83–2.43 Å
   Ti: 6 O at 1.84–2.15 Å
   Nb: 6 O at 1.88–2.09 Å
   O: 0 to 3 Ti at 1.84–2.15 Å, 1 to 3 Ba at 2.70–3.54 Å, 0 to 2 Nb at 1.88–2.09 Å, 0 to 1 Li at 1.83–2.43 Å
B) P1, 411.7 Å³ per formula unit, relative energy 3.0 kcal/mol; a = 9.045 Å, b = 9.067 Å, c = 11.569 Å, α = 89.9 °, β = 89.8 °, γ = 60.2 °
   Ba: 12 to 13 O at 2.69–3.56 Å
   Li: 3 to 5 O at 1.83–2.48 Å
   Ti: 6 O at 1.82–2.18 Å
   Nb: 6 O at 1.86–2.16 Å
   O: 0 to 3 Ti at 1.82–2.18 Å, 1 to 3 Ba at 2.69–3.56 Å, 0 to 2 Nb at 1.86–2.16 Å, 0 to 1 Li at 1.83–2.48 Å

* * *

# MgTiNbS4 polymorphs (±7 meV/atom)

A) Cm, 124.6 Å³ per formula unit, relative energy 0 meV/atom; a = 13.330 Å, b = 3.393 Å, c = 6.035 Å, β = 114.1 °
   Mg (0.249, 0.500, 0.744): 6 S at 2.55–2.57 Å
   Ti (0.006, 0.000, 0.050): 6 S at 2.40–2.58 Å
   Nb (0.492, 0.000, 0.452): 6 S at 2.45–2.59 Å
   S (0.363, 0.500, 0.204): 1 Ti at 2.44 Å, 2 Nb at 2.45 Å, 1 Mg at 2.56 Å
   S (0.132, 0.500, 0.284): 2 Ti at 2.40 Å, 1 Nb at 2.46 Å, 1 Mg at 2.57 Å
   S (0.390, 0.000, 0.736): 2 Ti at 2.54 Å, 2 Mg at 2.55 Å, 1 Nb at 2.59 Å
   S (0.110, 0.000, 0.770): 2 Nb at 2.56 Å, 2 Mg at 2.57 Å, 1 Ti at 2.58 Å

B) Cm, 126.8 Å³ per formula unit, relative energy 44 meV/atom; a = 12.855 Å, b = 3.413 Å, c = 5.954 Å, β = 103.9 °
   Mg (0.756, 0.500, 0.737): 6 S at 2.47–2.59 Å
   Ti (0.511, 0.500, 0.948): 6 S at 2.46–2.55 Å
   Nb (0.503, 0.000, 0.515): 6 S at 2.49–2.55 Å
   S (0.872, 0.000, 0.581): 1 Ti at 2.47 Å, 2 Nb at 2.49 Å, 2 Mg at 2.59 Å
   S (0.640, 0.000, 0.890): 2 Ti at 2.46 Å, 1 Nb at 2.49 Å, 2 Mg at 2.57 Å
   S (0.904, 0.500, 0.089): 2 Ti at 2.46 Å, 1 Mg at 2.47 Å, 1 Nb at 2.55 Å
   S (0.614, 0.500, 0.372): 1 Mg at 2.47 Å, 2 Nb at 2.51 Å, 1 Ti at 2.55 Å